Crystal structures (computed, ±0.05 eV/atom)

### Pt8In2As
Space group P4/mmm (No. 123), 11 atoms in the conventional cell
Cell: a = 3.978 Å, c = 11.046 Å
In ×2 at 0.5000 0.5000 0.8191
As ×1 at 0.0000 0.0000 0.5000
Pt ×2 at 0.5000 0.0000 0.0000
Pt ×4 at 0.5000 0.0000 0.6371
Pt ×2 at 0.0000 0.0000 0.8204
Volume 174.8 Å³ per formula unit, formation energy -0.379 eV/atom

---

### Na6Ca3TiP4S2O24
Space group P1 (No. 1), 120 atoms in the conventional cell
Cell: a = 8.871 Å, b = 8.943 Å, c = 22.302 Å, α = 88.19 °, β = 89.50 °, γ = 61.15 °
Na: neighbours 5 to 9 O at 2.21–3.05 Å
Ca: neighbours 6 to 7 O at 2.21–3.03 Å
Ti: neighbours 6 O at 1.86–2.13 Å
P: neighbours 4 O at 1.49–1.59 Å
S: neighbours 4 O at 1.45–1.50 Å
O: neighbours 0 to 1 S at 1.45–1.50 Å, 0 to 2 Ca at 2.21–3.03 Å, 0 to 3 Na at 2.21–3.05 Å, 0 to 1 P at 1.49–1.59 Å, 0 to 1 Ti at 1.86–2.13 Å
Volume 516.3 Å³ per formula unit, formation energy -2.650 eV/atom

---

### Ag3Hg2In3Te8
Space group P-4 (No. 81), 16 atoms in the conventional cell
Cell: a = 6.447 Å, c = 12.708 Å
In ×2 at 0.5000 0.0000 0.7498
In ×1 at 0.5000 0.5000 0.5000
Ag ×2 at 0.0000 0.5000 0.7464
Ag ×1 at 0.0000 0.0000 0.5000
Hg ×1 at 0.5000 0.5000 0.0000
Hg ×1 at 0.0000 0.0000 0.0000
Te ×4 at 0.7536 0.2517 0.8721
Te ×4 at 0.2480 0.7519 0.3760
Volume 528.2 Å³ per formula unit, formation energy -0.300 eV/atom

---

### TaH20C6N3Cl4
Space group P2_1/c (No. 14), 136 atoms in the conventional cell
Cell: a = 8.565 Å, b = 17.931 Å, c = 11.063 Å, β = 120.24 °
Ta ×4 at 0.0420 0.6225 0.2787
H ×4 at 0.2484 0.3208 0.5695
H ×4 at 0.7804 0.5812 0.4534
H ×4 at 0.0590 0.7978 0.0992
H ×4 at 0.1897 0.8220 0.3463
H ×4 at 0.7584 0.5154 0.8074
H ×4 at 0.5012 0.9080 0.3673
H ×4 at 0.4464 0.5046 0.1129
H ×4 at 0.8134 0.9312 0.4422
H ×4 at 0.3030 0.7184 0.0146
H ×4 at 0.9062 0.3957 0.3710
H ×4 at 0.3087 0.1205 0.2163
H ×4 at 0.7661 0.1566 0.9152
H ×4 at 0.4126 0.6549 0.3140
H ×4 at 0.3879 0.7475 0.7847
H ×4 at 0.6843 0.8237 0.2990
H ×4 at 0.9346 0.2275 0.5915
H ×4 at 0.8464 0.8675 0.2666
H ×4 at 0.5026 0.2177 0.0421
H ×4 at 0.4411 0.9641 0.2163
H ×4 at 0.6114 0.6180 0.6482
C ×4 at 0.1914 0.7737 0.4075
C ×4 at 0.7870 0.6287 0.3942
C ×4 at 0.4603 0.4551 0.1739
C ×4 at 0.6120 0.2929 0.6489
C ×4 at 0.2857 0.1270 0.7430
C ×4 at 0.9028 0.1510 0.9334
N ×4 at 0.7169 0.9386 0.3389
N ×4 at 0.0296 0.3634 0.5814
N ×4 at 0.2163 0.7949 0.8483
Cl ×4 at 0.1158 0.8980 0.5882
Cl ×4 at 0.2857 0.9631 0.9166
Cl ×4 at 0.8499 0.9898 0.6821
Cl ×4 at 0.7884 0.8057 0.6078
Volume 367.0 Å³ per formula unit, formation energy -0.401 eV/atom

---

### K2TlRhF6
Space group Fm-3m (No. 225), 40 atoms in the conventional cell
Cell: a = 8.988 Å
K ×8 at 0.7500 0.2500 0.2500
Tl ×4 at 0.0000 0.0000 0.5000
Rh ×4 at 0.0000 0.0000 0.0000
F ×24 at 0.7185 0.0000 0.5000
Volume 181.5 Å³ per formula unit, formation energy -2.228 eV/atom

---

### Zr2Si
Space group I4/mcm (No. 140), 12 atoms in the conventional cell
Cell: a = 6.590 Å, c = 5.281 Å
Zr ×8 at 0.1580 0.3420 0.0000
Si ×4 at 0.5000 0.5000 0.2500
Volume 57.3 Å³ per formula unit, formation energy -0.826 eV/atom

---

### CsCaI3
Space group Pnma (No. 62), 20 atoms in the conventional cell
Cell: a = 10.467 Å, b = 4.657 Å, c = 17.396 Å
Cs ×4 at 0.0714 0.7500 0.6730
Ca ×4 at 0.1619 0.2500 0.9419
I ×4 at 0.3329 0.7500 0.0035
I ×4 at 0.0287 0.2500 0.1050
I ×4 at 0.2896 0.2500 0.7856
Volume 212.0 Å³ per formula unit, formation energy -1.867 eV/atom

---

### MgNiBiO5
Space group P2_1/c (No. 14), 32 atoms in the conventional cell
Cell: a = 5.252 Å, b = 10.312 Å, c = 8.143 Å, β = 109.38 °
Mg ×4 at 0.4693 0.0915 0.3348
Ni ×4 at 0.8852 0.3839 0.5626
Bi ×4 at 0.9704 0.8961 0.3418
O ×4 at 0.1548 0.9546 0.1585
O ×4 at 0.6985 0.0325 0.1860
O ×4 at 0.8092 0.7875 0.8050
O ×4 at 0.2427 0.4572 0.9919
O ×4 at 0.2797 0.7174 1.0000
Volume 104.0 Å³ per formula unit, formation energy -1.321 eV/atom